Polymorphs of BaCl2 (computed, ±7 meV/atom)

A) Pnma, 85.6 Å³ per formula unit, relative energy 0 meV/atom
   Ba: 9 Cl at 3.04–3.52 Å
   Cl: 5 Ba at 3.21–3.52 Å
   Cl: 4 Ba at 3.04–3.11 Å

B) Fm-3m, 95.7 Å³ per formula unit, relative energy 1 meV/atom
   Ba: 8 Cl at 3.14 Å
   Cl: 4 Ba at 3.14 Å

C) P-62m, 85.2 Å³ per formula unit, relative energy 2 meV/atom
   Ba: 9 Cl at 3.08–3.29 Å
   Ba: 9 Cl at 3.03–3.34 Å
   Cl: 4 Ba at 3.03–3.08 Å
   Cl: 5 Ba at 3.29–3.34 Å